# Relaxed crystal structures (computed, machine-learned potential, ±0.04 eV/atom)

### UI2O8
Space group P2_1/c (No. 14), 22 atoms in the conventional cell
Cell: a = 4.230 Å, b = 16.631 Å, c = 5.646 Å, β = 118.02 °
U ×2 at 0.0000 0.5000 0.5000
I ×4 at 0.5941 0.6616 0.7731
O ×4 at 0.1863 0.4460 0.8098
O ×4 at 0.1614 0.6312 0.7411
O ×4 at 0.5768 0.9357 0.1083
O ×4 at 0.4404 0.7753 0.9848
Volume 175.3 Å³ per formula unit, formation energy -1.404 eV/atom

### VIO4
Space group P-1 (No. 2), 24 atoms in the conventional cell
Cell: a = 6.859 Å, b = 7.045 Å, c = 9.115 Å, α = 107.43 °, β = 108.19 °, γ = 93.80 °
V ×2 at 0.2251 0.3193 0.4387
V ×2 at 0.2593 0.7277 0.9974
I ×2 at 0.2069 0.2290 0.8865
I ×2 at 0.7101 0.1714 0.4711
O ×2 at 0.0183 0.2075 0.4674
O ×2 at 0.1687 0.3164 0.2540
O ×2 at 0.1681 0.4756 0.8420
O ×2 at 0.4956 0.2785 0.8708
O ×2 at 0.4251 0.1767 0.4899
O ×2 at 0.3095 0.5835 0.5753
O ×2 at 0.8979 0.2111 0.8890
O ×2 at 0.2837 0.8900 0.9065
Volume 98.2 Å³ per formula unit, formation energy -1.358 eV/atom

### Zn2VIO7
Space group Pc (No. 7), 22 atoms in the conventional cell
Cell: a = 5.263 Å, b = 9.994 Å, c = 5.488 Å, β = 101.43 °
V ×2 at 0.7407 0.1434 0.8922
Zn ×2 at 0.2376 0.0631 0.4124
Zn ×2 at 0.6065 0.3662 0.3689
I ×2 at 0.1796 0.3702 0.6860
O ×2 at 0.6222 0.2511 0.0729
O ×2 at 0.8372 0.2344 0.6520
O ×2 at 0.0115 0.0622 0.0601
O ×2 at 0.4953 0.9631 0.2589
O ×2 at 0.2805 0.2597 0.4534
O ×2 at 0.4456 0.4821 0.6384
O ×2 at 0.9467 0.4653 0.4659
Volume 141.5 Å³ per formula unit, formation energy -1.554 eV/atom

### YIO
Space group P4/nmm (No. 129), 6 atoms in the conventional cell, origin choice 2
Cell: a = 3.908 Å, c = 9.152 Å
Y ×2 at 0.7500 0.7500 0.1185
I ×2 at 0.7500 0.7500 0.6763
O ×2 at 0.7500 0.2500 0.0000
Volume 69.9 Å³ per formula unit, formation energy -3.080 eV/atom

* * *

# Relaxed crystal structure (±0.03 eV per atom)

### YI3O11
Space group P-1 (No. 2), 30 atoms in the conventional cell
Cell: a = 7.063 Å, b = 7.445 Å, c = 10.475 Å, α = 94.56 °, β = 105.82 °, γ = 112.34 °
Y ×2 at 0.8966 0.0707 0.7086
I ×2 at 0.6786 0.6344 0.4165
I ×2 at 0.7376 0.7643 0.9552
I ×2 at 0.7158 0.1336 0.3352
O ×2 at 0.8623 0.7824 0.5830
O ×2 at 0.6123 0.3920 0.4582
O ×2 at 0.8928 0.6436 0.3515
O ×2 at 0.5653 0.5264 0.8478
O ×2 at 0.9295 0.8713 0.8670
O ×2 at 0.9112 0.7045 0.0894
O ×2 at 0.7580 0.9342 0.2535
O ×2 at 0.7016 0.0421 0.4869
O ×2 at 0.4278 0.0394 0.2440
O ×2 at 0.8256 0.3882 0.7267
O ×2 at 0.7634 0.2685 0.0652
Volume 239.9 Å³ per formula unit, formation energy −9.08 eV per formula unit